## Relaxed crystal structures (computed, ±1.2 kcal/mol per atom)

### Sr2CdHg
Space group Fm-3m (No. 225), 16 atoms in the conventional cell
Cell: a = 7.936 Å
Sr ×8; neighbours 4 Cd at 3.44 Å, 4 Hg at 3.44 Å, 6 Sr at 3.97 Å
Cd ×4; neighbours 8 Sr at 3.44 Å
Hg ×4; neighbours 8 Sr at 3.44 Å
Volume 124.9 Å³ per formula unit, formation energy -39 kcal/mol

---

### RbGeI3
Space group P2_12_12_1 (No. 19), 20 atoms in the conventional cell
Cell: a = 4.526 Å, b = 9.971 Å, c = 16.655 Å
Rb ×4; neighbours 9 I at 3.67–4.02 Å
Ge ×4; neighbours 3 I at 2.81–2.85 Å
I ×4; neighbours 1 Ge at 2.85 Å, 2 Rb at 3.75–4.02 Å
I ×4; neighbours 1 Ge at 2.85 Å, 3 Rb at 3.69–3.76 Å
I ×4; neighbours 1 Ge at 2.81 Å, 4 Rb at 3.67–3.77 Å
Volume 187.9 Å³ per formula unit, formation energy -103 kcal/mol

---

### ZnSeO4
Space group Imma (No. 74), 24 atoms in the conventional cell
Cell: a = 5.530 Å, b = 6.804 Å, c = 7.135 Å
Zn ×4; neighbours 6 O at 2.04–2.19 Å
Se ×4; neighbours 4 O at 1.63–1.66 Å
O ×8; neighbours 1 Se at 1.66 Å, 2 Zn at 2.19 Å
O ×8; neighbours 1 Se at 1.63 Å, 1 Zn at 2.04 Å
Volume 67.1 Å³ per formula unit, formation energy -156 kcal/mol

---

### Al2H12P3N3O12
Space group C2/c (No. 15), 128 atoms in the conventional cell
Cell: a = 13.211 Å, b = 10.071 Å, c = 8.882 Å, β = 110.54 °
Al ×8; neighbours 5 O at 1.77–1.90 Å
P ×8; neighbours 4 O at 1.51–1.54 Å
P ×4; neighbours 4 O at 1.53 Å
H ×8; neighbours 1 N at 1.03 Å
H ×8; neighbours 1 N at 1.04 Å
H ×8; neighbours 1 N at 1.03 Å
H ×8; neighbours 1 N at 1.02 Å
H ×8; neighbours 1 N at 1.03 Å
H ×8; neighbours 1 N at 1.04 Å
N ×4; neighbours 4 H at 1.02–1.04 Å
N ×8; neighbours 4 H at 1.03 Å
O ×8; neighbours 1 P at 1.53 Å, 1 Al at 1.89 Å
O ×8; neighbours 1 P at 1.51 Å
O ×8; neighbours 1 P at 1.53 Å, 1 Al at 1.90 Å
O ×8; neighbours 1 P at 1.53 Å, 1 Al at 1.77 Å
O ×8; neighbours 1 P at 1.54 Å, 1 Al at 1.79 Å
O ×8; neighbours 1 P at 1.54 Å, 1 Al at 1.79 Å
Volume 276.7 Å³ per formula unit, formation energy -1289 kcal/mol